## Relaxed crystal structures (calculated, ±0.05 eV/atom)

Er2Fe6Co6P7
Space group P-6 (No. 174), 21 atoms in the conventional cell
Cell: a = 8.972 Å, c = 3.600 Å
Er ×1 at 0.3333 0.6667 0.0000; neighbours 6 P at 2.80 Å, 6 Co at 2.92 Å, 6 Fe at 3.07–3.48 Å, 2 Er at 3.60 Å
Er ×1 at 0.6667 0.3333 0.5000; neighbours 6 P at 2.82 Å, 6 Fe at 2.96 Å, 6 Co at 3.05–3.19 Å, 2 Er at 3.60 Å
Fe ×3 at 0.0952 0.8756 0.0000; neighbours 5 P at 2.28–2.53 Å, 3 Fe at 2.64–2.96 Å, 6 Co at 2.66–2.73 Å, 1 Er at 3.48 Å
Fe ×3 at 0.4343 0.0485 0.0000; neighbours 4 P at 2.24–2.29 Å, 4 Co at 2.56–2.62 Å, 1 Fe at 2.64 Å, 3 Er at 2.96–3.07 Å
Co ×3 at 0.0611 0.6311 0.5000; neighbours 4 P at 2.22–2.32 Å, 1 Co at 2.49 Å, 4 Fe at 2.62–2.73 Å, 3 Er at 2.92–3.19 Å
Co ×3 at 0.2746 0.1178 0.5000; neighbours 4 P at 2.14–2.28 Å, 1 Co at 2.49 Å, 6 Fe at 2.56–2.67 Å, 1 Er at 3.05 Å
P ×1 at 0.0000 0.0000 0.5000; neighbours 3 Co at 2.14 Å, 6 Fe at 2.48 Å
P ×3 at 0.4059 0.2889 0.0000; neighbours 3 Fe at 2.24–2.29 Å, 4 Co at 2.28–2.32 Å, 2 Er at 2.82 Å
P ×3 at 0.2989 0.8872 0.5000; neighbours 3 Co at 2.19–2.24 Å, 4 Fe at 2.25–2.53 Å, 2 Er at 2.80 Å
Volume 251.0 Å³ per formula unit, formation energy -0.772 eV/atom

---

ErTiFe8Co3
Space group Imm2 (No. 44), 26 atoms in the conventional cell
Cell: a = 4.747 Å, b = 8.406 Å, c = 8.432 Å
Er ×2 at 0.0000 0.5000 0.0048; neighbours 3 Co at 2.93–3.00 Å, 16 Fe at 2.96–3.23 Å, 1 Ti at 3.21 Å
Ti ×2 at 0.0000 0.5000 0.6247; neighbours 5 Co at 2.30–2.86 Å, 8 Fe at 2.65–2.69 Å, 1 Er at 3.21 Å
Fe ×2 at 0.5000 0.5000 0.2346; neighbours 6 Fe at 2.41–2.66 Å, 4 Co at 2.56 Å, 2 Er at 3.06 Å
Fe ×2 at 0.5000 0.5000 0.7736; neighbours 6 Fe at 2.43–2.60 Å, 2 Co at 2.59 Å, 2 Ti at 2.69 Å, 2 Er at 3.07 Å
Fe ×4 at 0.0000 0.7893 0.4997; neighbours 7 Fe at 2.43–3.54 Å, 1 Ti at 2.65 Å, 3 Co at 2.67–2.73 Å, 2 Er at 2.96 Å
Fe ×8 at 0.2496 0.7485 0.2518; neighbours 6 Fe at 2.37–2.46 Å, 3 Co at 2.55–2.58 Å, 1 Ti at 2.65 Å, 2 Er at 3.18–3.23 Å
Co ×2 at 0.0000 0.5000 0.3517; neighbours 1 Ti at 2.30 Å, 8 Fe at 2.55–2.73 Å, 1 Er at 2.93 Å, 4 Co at 2.95 Å
Co ×4 at 0.5000 0.3565 0.5020; neighbours 3 Co at 2.41–2.95 Å, 8 Fe at 2.56–2.67 Å, 2 Ti at 2.86 Å, 1 Er at 3.00 Å
Volume 168.2 Å³ per formula unit, formation energy -0.073 eV/atom

---

ErCoGa
Space group Pnma (No. 62), 12 atoms in the conventional cell
Cell: a = 6.663 Å, b = 4.159 Å, c = 7.428 Å
Er ×4 at 0.0182 0.2500 0.1895; neighbours 6 Co at 2.83–3.50 Å, 6 Ga at 2.99–3.09 Å, 6 Er at 3.45–4.16 Å
Ga ×4 at 0.8346 0.7500 0.4300; neighbours 4 Co at 2.50–2.58 Å, 6 Er at 2.99–3.09 Å
Co ×4 at 0.7186 0.7500 0.1098; neighbours 4 Ga at 2.50–2.58 Å, 6 Er at 2.83–3.50 Å
Volume 51.5 Å³ per formula unit, formation energy -0.539 eV/atom

---

Er2Co3Ga9
Space group Cmcm (No. 63), 56 atoms in the conventional cell
Cell: a = 12.601 Å, b = 7.311 Å, c = 9.313 Å
Er ×8 at 0.3353 0.1670 0.2500; neighbours 11 Ga at 2.94–3.00 Å, 6 Co at 3.34–3.37 Å, 3 Er at 4.15–4.24 Å
Ga ×8 at 0.1074 0.0564 0.2500; neighbours 2 Co at 2.50 Å, 6 Ga at 2.71–2.76 Å, 2 Er at 2.94–2.98 Å
Ga ×4 at 0.5000 0.1201 0.7500; neighbours 2 Co at 2.49 Å, 6 Ga at 2.70–2.72 Å, 2 Er at 2.95 Å
Ga ×8 at 0.5000 0.6668 0.5598; neighbours 3 Co at 2.50–2.54 Å, 5 Ga at 2.68–2.76 Å, 2 Er at 2.99 Å
Ga ×16 at 0.3327 0.1670 0.5721; neighbours 3 Co at 2.47–2.53 Å, 5 Ga at 2.70–2.79 Å, 3 Er at 2.95–3.00 Å
Co ×8 at 0.1712 0.0000 0.5000; neighbours 8 Ga at 2.47–2.54 Å, 4 Er at 3.34–3.37 Å
Co ×4 at 0.5000 0.0000 0.0000; neighbours 8 Ga at 2.49–2.53 Å, 4 Er at 3.35 Å
Volume 214.5 Å³ per formula unit, formation energy -0.556 eV/atom

---

ErCo6Ga6
Space group Immm (No. 71), 26 atoms in the conventional cell
Cell: a = 5.007 Å, b = 8.200 Å, c = 8.566 Å
Er ×2 at 0.0000 0.5000 0.5000; neighbours 8 Ga at 2.80–2.96 Å, 12 Co at 3.18–3.22 Å
Ga ×4 at 0.0000 0.5000 0.8438; neighbours 6 Co at 2.52 Å, 3 Ga at 2.68–2.85 Å, 1 Er at 2.94 Å
Ga ×4 at 0.5000 0.5000 0.6848; neighbours 6 Co at 2.47–2.52 Å, 4 Ga at 2.85–3.00 Å, 2 Er at 2.96 Å
Ga ×4 at 0.5000 0.3416 0.0000; neighbours 6 Co at 2.59–2.64 Å, 3 Ga at 2.60–3.00 Å, 1 Er at 2.80 Å
Co ×4 at 0.0000 0.7604 0.0000; neighbours 4 Co at 2.48 Å, 6 Ga at 2.52–2.64 Å, 2 Er at 3.18 Å
Co ×8 at 0.2500 0.7500 0.7500; neighbours 6 Ga at 2.47–2.59 Å, 4 Co at 2.48–2.50 Å, 2 Er at 3.22 Å
Volume 175.8 Å³ per formula unit, formation energy -0.373 eV/atom

---

Er6Co7Ga21
Space group P4/mbm (No. 127), 68 atoms in the conventional cell
Cell: a = 16.434 Å, c = 4.104 Å
Er ×4 at 0.6071 0.1071 0.5000; neighbours 12 Ga at 3.04–3.25 Å, 6 Co at 3.20–3.30 Å, 2 Er at 4.10 Å
Er ×8 at 0.1572 0.0876 0.0000; neighbours 11 Ga at 2.86–3.14 Å, 3 Co at 2.96–3.34 Å, 4 Er at 4.10–4.18 Å
Ga ×2 at 0.5000 0.0000 0.0000; neighbours 4 Co at 2.53 Å, 4 Ga at 2.69 Å, 4 Er at 3.23 Å
Ga ×4 at 0.8204 0.3204 0.0000; neighbours 3 Co at 2.37–2.41 Å, 2 Er at 3.08 Å
Ga ×4 at 0.9250 0.4250 0.5000; neighbours 4 Co at 2.48 Å, 4 Ga at 2.60–2.69 Å, 2 Er at 3.04 Å
Ga ×8 at 0.0749 0.2576 0.0000; neighbours 2 Co at 2.37–2.39 Å, 4 Ga at 2.80–2.83 Å, 4 Er at 3.07–3.14 Å
Ga ×8 at 0.0317 0.1112 0.5000; neighbours 4 Ga at 2.69–2.91 Å, 2 Co at 2.80 Å, 4 Er at 2.93 Å
Ga ×8 at 0.1796 0.2086 0.5000; neighbours 2 Co at 2.46 Å, 4 Ga at 2.60–2.91 Å, 3 Er at 2.88–3.25 Å
Ga ×8 at 0.2699 0.0430 0.5000; neighbours 2 Co at 2.44 Å, 4 Ga at 2.60–2.88 Å, 3 Er at 2.86–3.19 Å
Co ×4 at 0.7184 0.2184 0.0000; neighbours 7 Ga at 2.37–2.46 Å, 4 Er at 3.30–3.34 Å
Co ×8 at 0.4642 0.1499 0.0000; neighbours 7 Ga at 2.37–2.53 Å, 1 Co at 2.65 Å, 3 Er at 3.20–3.28 Å
Co ×2 at 0.0000 0.0000 0.0000; neighbours 8 Ga at 2.80 Å, 4 Er at 2.96 Å
Volume 554.2 Å³ per formula unit, formation energy -0.551 eV/atom

---

Er6Co2Ga
Space group Immm (No. 71), 36 atoms in the conventional cell
Cell: a = 9.107 Å, b = 9.325 Å, c = 9.768 Å
Er ×8 at 0.0000 0.3027 0.2399; neighbours 2 Co at 2.70–3.16 Å, 2 Ga at 2.98–3.14 Å, 12 Er at 3.38–4.69 Å
Er ×8 at 0.6911 0.5000 0.6740; neighbours 3 Co at 2.69–2.85 Å, 1 Ga at 3.29 Å, 10 Er at 3.38–3.62 Å
Er ×8 at 0.7206 0.6821 0.0000; neighbours 3 Co at 2.86–2.94 Å, 2 Ga at 3.06–3.58 Å, 10 Er at 3.40–4.02 Å
Ga ×2 at 0.0000 0.5000 0.0000; neighbours 8 Er at 2.98–3.06 Å, 2 Co at 3.18 Å
Ga ×2 at 0.0000 0.5000 0.5000; neighbours 12 Er at 3.14–3.58 Å
Co ×4 at 0.5000 0.6594 0.5000; neighbours 8 Er at 2.70–2.94 Å, 1 Co at 2.97 Å, 1 Ga at 3.18 Å
Co ×4 at 0.5000 0.5000 0.8843; neighbours 1 Co at 2.26 Å, 8 Er at 2.69–3.16 Å
Volume 207.4 Å³ per formula unit, formation energy -0.309 eV/atom

---

ErCo3Ga2
Space group P6/mmm (No. 191), 18 atoms in the conventional cell
Cell: a = 8.871 Å, c = 3.866 Å
Er ×1 at 0.0000 0.0000 0.0000; neighbours 6 Co at 2.82 Å, 12 Ga at 3.38 Å, 2 Er at 3.87 Å
Er ×2 at 0.6667 0.3333 0.5000; neighbours 12 Co at 3.01–3.21 Å, 6 Ga at 3.05 Å, 2 Er at 3.87 Å
Ga ×6 at 0.6870 0.6870 0.5000; neighbours 6 Co at 2.42–2.55 Å, 2 Ga at 2.78 Å, 4 Er at 3.05–3.38 Å
Co ×3 at 0.5000 0.5000 0.0000; neighbours 4 Co at 2.44 Å, 4 Ga at 2.55 Å, 4 Er at 3.21 Å
Co ×6 at 0.8167 0.1833 0.0000; neighbours 4 Ga at 2.42 Å, 4 Co at 2.44–2.82 Å, 3 Er at 2.82–3.01 Å
Volume 87.8 Å³ per formula unit, formation energy -0.400 eV/atom

---

## Relaxed crystal structures (±0.05 eV per atom)

Er2CoGa3
Space group P6_3/mmc (No. 194), 24 atoms in the conventional cell
Cell: a = 8.662 Å, c = 6.831 Å
Er ×2 at 0.0000 0.0000 0.2500; neighbours 12 Ga at 2.94–3.27 Å, 8 Er at 3.42–4.34 Å
Er ×6 at 0.5221 0.0442 0.2500; neighbours 4 Co at 2.85–3.23 Å, 8 Ga at 3.00–3.05 Å, 6 Er at 3.48–4.34 Å
Ga ×12 at 0.1720 0.3441 0.0433; neighbours 1 Co at 2.42 Å, 3 Ga at 2.65–2.82 Å, 6 Er at 2.94–3.27 Å
Co ×4 at 0.3333 0.6667 0.0214; neighbours 3 Ga at 2.42 Å, 6 Er at 2.85–3.23 Å, 1 Co at 3.12 Å
Volume 111.0 Å³ per formula unit, formation energy -4.05 eV per formula unit
Same arrangement of atoms: Lu2CoGa3

Er2CoGa8
Space group P4/mmm (No. 123), 11 atoms in the conventional cell
Cell: a = 4.172 Å, c = 10.889 Å
Er ×2 at 0.5000 0.5000 0.3070; neighbours 12 Ga at 2.93–2.96 Å, 1 Co at 3.34 Å, 5 Er at 4.17–4.20 Å
Ga ×4 at 0.0000 0.5000 0.1181; neighbours 2 Co at 2.45 Å, 7 Ga at 2.57–2.95 Å, 2 Er at 2.93 Å
Ga ×2 at 0.0000 0.0000 0.3048; neighbours 8 Ga at 2.91–2.98 Å, 4 Er at 2.95 Å
Ga ×2 at 0.0000 0.5000 0.5000; neighbours 8 Ga at 2.95–2.98 Å, 4 Er at 2.96 Å
Co ×1 at 0.5000 0.5000 0.0000; neighbours 8 Ga at 2.45 Å, 2 Er at 3.34 Å
Volume 189.6 Å³ per formula unit, formation energy -6.22 eV per formula unit
Same arrangement of atoms: Ho2CoGa8, Ce2PdIn8, Tm2CoGa8, Pr2PdIn8

CoEr3GaS7
Space group P6_3 (No. 173), 24 atoms in the conventional cell
Cell: a = 9.496 Å, c = 6.045 Å
Er ×6 at 0.6250 0.7763 0.6803; neighbours 7 S at 2.72–2.93 Å
Ga ×2 at 0.6667 0.3333 0.6077; neighbours 4 S at 2.23–2.26 Å
Co ×2 at 0.0000 0.0000 0.0033; neighbours 6 S at 2.45–2.54 Å
S ×6 at 0.4821 0.9130 0.9460; neighbours 1 Ga at 2.26 Å, 3 Er at 2.73–2.93 Å
S ×2 at 0.6667 0.3333 0.9772; neighbours 1 Ga at 2.23 Å, 3 Er at 2.72 Å
S ×6 at 0.8971 0.7597 0.7655; neighbours 2 Co at 2.45–2.54 Å, 3 Er at 2.72–2.82 Å
Volume 236.0 Å³ per formula unit, formation energy -21.19 eV per formula unit
Same arrangement of atoms: Y3AlFeS7, Y3MnAlS7

Er2Co3Ge5
Space group C2/c (No. 15), 40 atoms in the conventional cell
Cell: a = 10.925 Å, b = 11.691 Å, c = 5.652 Å, β = 119.05 °
Er ×8 at 0.2681 0.1400 0.7684; neighbours 10 Ge at 2.87–3.20 Å, 7 Co at 3.01–3.53 Å, 4 Er at 3.82–4.33 Å
Co ×4 at 0.5000 0.5037 0.7500; neighbours 6 Ge at 2.39–2.70 Å, 2 Co at 2.83 Å, 4 Er at 3.29–3.41 Å
Co ×8 at 0.5969 0.1409 0.1232; neighbours 5 Ge at 2.29–2.40 Å, 5 Er at 3.01–3.53 Å, 1 Co at 3.08 Å
Ge ×8 at 0.1712 0.0923 0.1760; neighbours 3 Co at 2.29–2.45 Å, 2 Ge at 2.63 Å, 4 Er at 2.87–3.18 Å
Ge ×4 at 0.5000 0.7123 0.7500; neighbours 3 Co at 2.31–2.44 Å, 4 Ge at 2.63–2.83 Å, 4 Er at 3.00–3.18 Å
Ge ×4 at 0.5000 0.0105 0.7500; neighbours 4 Co at 2.35–2.39 Å, 2 Ge at 2.84 Å, 4 Er at 3.00–3.20 Å
Ge ×4 at 0.5000 0.2726 0.7500; neighbours 3 Co at 2.40–2.70 Å, 4 Ge at 2.63–2.83 Å, 4 Er at 3.02–3.14 Å
Volume 157.8 Å³ per formula unit, formation energy -6.32 eV per formula unit

Er3Co2Ge4
Space group C2/m (No. 12), 18 atoms in the conventional cell
Cell: a = 10.475 Å, b = 4.106 Å, c = 7.904 Å, β = 107.64 °
Er ×4 at 0.6240 0.0000 0.6933; neighbours 4 Co at 2.84–3.19 Å, 8 Ge at 2.90–3.26 Å, 6 Er at 3.36–4.11 Å
Er ×2 at 0.5000 0.5000 0.0000; neighbours 8 Ge at 2.92–3.29 Å, 4 Co at 3.64 Å, 8 Er at 3.70–4.11 Å
Co ×4 at 0.6914 0.0000 0.3711; neighbours 4 Ge at 2.34–2.42 Å, 6 Er at 2.84–3.64 Å, 2 Co at 2.89 Å
Ge ×4 at 0.9065 0.0000 0.5999; neighbours 3 Co at 2.34–2.42 Å, 1 Ge at 2.86 Å, 6 Er at 2.99–3.26 Å
Ge ×4 at 0.7913 0.5000 0.9213; neighbours 1 Co at 2.37 Å, 2 Ge at 2.68 Å, 6 Er at 2.90–3.29 Å
Volume 162.0 Å³ per formula unit, formation energy -7.26 eV per formula unit

ErCoGe
Space group Pnma (No. 62), 12 atoms in the conventional cell
Cell: a = 6.815 Å, b = 4.176 Å, c = 7.145 Å
Er ×4 at 0.0078 0.7500 0.1964; neighbours 6 Co at 2.84–3.34 Å, 6 Ge at 2.92–3.21 Å, 6 Er at 3.49–4.18 Å
Co ×4 at 0.8485 0.7500 0.5645; neighbours 4 Ge at 2.44–2.56 Å, 6 Er at 2.84–3.34 Å, 2 Co at 3.08 Å
Ge ×4 at 0.2058 0.7500 0.6040; neighbours 4 Co at 2.44–2.56 Å, 6 Er at 2.92–3.21 Å
Volume 50.8 Å³ per formula unit, formation energy -2.30 eV per formula unit